Relaxed crystal structure (calculated, machine-learned potential, ±0.03 eV per atom)

### Li2Mn3O6
Space group Cc (No. 9), 44 atoms in the conventional cell
Cell: a = 8.465 Å, b = 5.236 Å, c = 10.092 Å, β = 102.26 °
Li ×4 at 0.8683 0.3519 0.7581; neighbours 5 O at 2.00–2.24 Å
Li ×4 at 0.2138 0.3706 0.7581; neighbours 5 O at 2.00–2.36 Å
Mn ×4 at 0.7421 0.5377 0.9934; neighbours 6 O at 1.89–2.26 Å, 1 Mn at 2.81 Å
Mn ×4 at 0.4121 0.5467 0.0115; neighbours 6 O at 1.90–2.32 Å
Mn ×4 at 0.0756 0.4563 0.4976; neighbours 6 O at 1.88–1.93 Å, 1 Mn at 2.81 Å
O ×4 at 0.2215 0.6667 0.8925; neighbours 3 Mn at 1.90–2.18 Å, 2 Li at 2.05–2.24 Å
O ×4 at 0.0493 0.7784 0.4029; neighbours 3 Mn at 1.93–1.98 Å, 2 Li at 2.00–2.36 Å
O ×4 at 0.1059 0.1378 0.5966; neighbours 3 Mn at 1.93 Å, 1 Li at 2.08 Å
O ×4 at 0.8806 0.6718 0.8866; neighbours 3 Mn at 1.89–2.32 Å, 2 Li at 2.00–2.11 Å
O ×4 at 0.9377 0.4234 0.1076; neighbours 3 Mn at 1.88–2.19 Å, 1 Li at 2.10 Å
O ×4 at 0.2671 0.5926 0.6120; neighbours 3 Mn at 1.90–2.26 Å, 2 Li at 2.00–2.05 Å
Volume 109.3 Å³ per formula unit, formation energy -22.86 eV per formula unit